# Crystal structure (calculated, from a machine-learned potential, ±0.03 eV per atom)

Li4Co2MnO7
Space group Cm (No. 8), 56 atoms in the conventional cell
Cell: a = 18.874 Å, b = 2.818 Å, c = 9.436 Å, β = 115.58 °
Li ×2 at 0.9449 0.0000 0.2328; neighbours 6 O at 1.85–2.30 Å
Li ×2 at 0.6979 0.5000 0.3589; neighbours 6 O at 1.95–2.33 Å
Li ×2 at 0.5071 0.0000 0.4943; neighbours 6 O at 1.88–2.25 Å
Li ×2 at 0.7824 0.0000 0.6386; neighbours 6 O at 1.92–2.14 Å
Li ×2 at 0.5711 0.5000 0.7737; neighbours 6 O at 2.03–2.16 Å
Li ×2 at 0.8581 0.5000 0.9176; neighbours 6 O at 1.99–2.19 Å
Li ×2 at 0.6386 0.0000 0.0728; neighbours 6 O at 1.92–2.17 Å
Li ×2 at 0.5713 0.0000 0.2991; neighbours 6 O at 1.96–2.16 Å
Mn ×2 at 0.5031 0.5000 0.0060; neighbours 6 O at 1.77–2.02 Å, 2 Mn at 2.82 Å
Mn ×2 at 0.7866 0.5000 0.1433; neighbours 6 O at 1.89–1.91 Å, 2 Mn at 2.82 Å
Co ×2 at 0.8571 0.0000 0.4292; neighbours 6 O at 1.89–1.95 Å
Co ×2 at 0.6422 0.5000 0.5697; neighbours 6 O at 1.86–1.99 Å
Co ×2 at 0.9273 0.5000 0.7116; neighbours 6 O at 1.90–1.92 Å
Co ×2 at 0.7155 0.0000 0.8573; neighbours 6 O at 1.87–1.96 Å
O ×2 at 0.9662 0.5000 0.0907; neighbours 2 Mn at 1.89 Å, 4 Li at 1.99–2.11 Å
O ×2 at 0.7566 0.0000 0.2434; neighbours 2 Mn at 1.91 Å, 1 Co at 1.95 Å, 3 Li at 2.11–2.33 Å
O ×2 at 0.5412 0.5000 0.4067; neighbours 5 Li at 1.85–1.96 Å, 1 Co at 1.86 Å
O ×2 at 0.8293 0.5000 0.5306; neighbours 3 Co at 1.90 Å, 3 Li at 2.14–2.30 Å
O ×2 at 0.6171 0.0000 0.6834; neighbours 3 Co at 1.87–1.95 Å, 3 Li at 2.03–2.07 Å
O ×2 at 0.8987 0.0000 0.8149; neighbours 2 Co at 1.92 Å, 1 Mn at 2.02 Å, 3 Li at 2.04–2.10 Å
O ×2 at 0.6879 0.5000 0.9647; neighbours 1 Mn at 1.90 Å, 2 Co at 1.93 Å, 3 Li at 2.16 Å
O ×2 at 0.8845 0.5000 0.3220; neighbours 1 Mn at 1.89 Å, 2 Co at 1.93 Å, 3 Li at 2.18–2.20 Å
O ×2 at 0.6763 0.0000 0.4778; neighbours 2 Co at 1.91 Å, 4 Li at 1.92–1.97 Å
O ×2 at 0.9546 0.0000 0.6087; neighbours 3 Co at 1.89–1.90 Å, 3 Li at 2.08–2.25 Å
O ×2 at 0.7447 0.5000 0.7588; neighbours 3 Co at 1.90–1.99 Å, 3 Li at 2.01–2.12 Å
O ×2 at 0.5275 0.0000 0.8908; neighbours 1 Co at 1.92 Å, 2 Mn at 1.95 Å, 3 Li at 2.06–2.16 Å
O ×2 at 0.8169 0.0000 0.0438; neighbours 2 Mn at 1.91 Å, 1 Co at 1.96 Å, 3 Li at 2.19–2.30 Å
O ×2 at 0.5997 0.5000 0.1586; neighbours 1 Mn at 1.77 Å, 5 Li at 1.92–2.16 Å
Volume 113.2 Å³ per formula unit, formation energy -26.57 eV per formula unit